Crystal structures (computed, ±0.07 eV/atom)

### PuAgAu2
Space group Fm-3m (No. 225), 16 atoms in the conventional cell
Cell: a = 6.892 Å
Pu ×4; neighbours 8 Au at 2.98 Å, 6 Ag at 3.45 Å
Ag ×4; neighbours 8 Au at 2.98 Å, 6 Pu at 3.45 Å
Au ×8; neighbours 4 Pu at 2.98 Å, 4 Ag at 2.98 Å
Volume 81.8 Å³ per formula unit, formation energy -0.348 eV/atom

### AgAu2S2
Space group Pc (No. 7), 10 atoms in the conventional cell
Cell: a = 6.720 Å, b = 4.648 Å, c = 6.644 Å, β = 95.25 °
Ag ×2; neighbours 4 S at 2.50–2.82 Å
Au ×2; neighbours 2 S at 2.28–2.32 Å
Au ×2; neighbours 2 S at 2.30 Å
S ×2; neighbours 3 Au at 2.30 Å, 1 Ag at 2.82 Å
S ×2; neighbours 1 Au at 2.28 Å, 3 Ag at 2.50–2.53 Å
Volume 103.3 Å³ per formula unit, formation energy 0.130 eV/atom

### AgAuS2
Space group Pccm (No. 49), 8 atoms in the conventional cell
Cell: a = 4.773 Å, b = 5.528 Å, c = 7.703 Å
Ag ×2; neighbours 4 S at 2.56 Å
Au ×2; neighbours 2 S at 2.27 Å
S ×4; neighbours 1 S at 2.10 Å, 1 Au at 2.27 Å, 2 Ag at 2.56 Å
Volume 101.6 Å³ per formula unit, formation energy 0.130 eV/atom


Crystal structures (±3 kJ/mol per atom)

Ag3AuS2
Space group R-3m (No. 166), 18 atoms in the conventional cell
Cell: a = 7.915 Å, c = 8.297 Å
Ag ×9 at 0.8333 0.1667 0.1667
Au ×3 at 0.0000 0.0000 0.5000
S ×6 at 0.0000 0.0000 0.7739
Volume 150.0 Å³ per formula unit, formation energy -8 kJ/mol

Ag3AuS2
Space group I4_132 (No. 214), 48 atoms in the conventional cell
Cell: a = 9.662 Å
Ag ×24 at 0.2500 0.3806 0.0000
Au ×8 at 0.1250 0.1250 0.1250
S ×16 at 0.2651 0.2651 0.2651
Volume 112.8 Å³ per formula unit, formation energy -52 kJ/mol

Ag5Au3S4
Space group P1 (No. 1), 12 atoms in the conventional cell
Cell: a = 4.620 Å, b = 4.913 Å, c = 11.885 Å, α = 90.28 °, β = 90.46 °, γ = 109.13 °
Ag ×1 at 0.0027 0.6543 0.2251
Ag ×1 at 0.7471 0.9887 0.7314
Ag ×1 at 0.4256 0.0391 0.3834
Ag ×1 at 0.4362 0.7099 0.9979
Ag ×1 at 0.9407 0.5113 0.4763
Au ×1 at 0.2427 0.2271 0.1477
Au ×1 at 0.3151 0.2592 0.6144
Au ×1 at 0.3185 0.1942 0.8761
S ×1 at 0.0032 0.9000 0.0080
S ×1 at 0.9169 0.0002 0.4960
S ×1 at 0.4777 0.5434 0.2911
S ×1 at 0.6737 0.4726 0.7526
Volume 254.8 Å³ per formula unit, formation energy -18 kJ/mol

Ag4AuS2
Space group P2/m (No. 10), 7 atoms in the conventional cell
Cell: a = 5.035 Å, b = 3.908 Å, c = 6.788 Å, β = 93.37 °
Ag ×2 at 0.7091 0.5000 0.3653
Ag ×2 at 0.3106 0.0000 0.2288
Au ×1 at 0.0000 0.5000 0.0000
S ×1 at 0.5000 0.5000 0.0000
S ×1 at 0.0000 0.0000 0.5000
Volume 133.3 Å³ per formula unit, formation energy 83 kJ/mol